Crystal structure (calculated, ±0.03 eV/atom)

BaDyV4O12
Space group P1 (No. 1), 18 atoms in the conventional cell
Cell: a = 5.023 Å, b = 5.061 Å, c = 9.882 Å, α = 90.79 °, β = 91.25 °, γ = 95.97 °
Ba ×1 at 0.4681 0.4679 0.0243; neighbours 8 O at 2.68–3.07 Å
Dy ×1 at 0.9900 0.9981 0.5691; neighbours 9 O at 2.19–3.05 Å
V ×1 at 0.4939 0.9956 0.7646; neighbours 5 O at 1.65–1.92 Å
V ×1 at 0.4743 0.0278 0.3067; neighbours 5 O at 1.65–2.25 Å
V ×1 at 0.9857 0.5058 0.7691; neighbours 5 O at 1.65–1.98 Å
V ×1 at 0.9958 0.5295 0.3204; neighbours 5 O at 1.65–2.31 Å
O ×1 at 0.7510 0.2963 0.2436; neighbours 2 V at 1.76–1.96 Å, 1 Ba at 2.76 Å
O ×1 at 0.7358 0.2443 0.6922; neighbours 2 V at 1.82–1.87 Å, 1 Dy at 2.24 Å
O ×1 at 0.2469 0.7455 0.6912; neighbours 2 V at 1.81–1.88 Å, 1 Dy at 2.25 Å
O ×1 at 0.3084 0.7031 0.2490; neighbours 2 V at 1.84–1.87 Å, 1 Ba at 2.68 Å
O ×1 at 0.7473 0.7570 0.7119; neighbours 2 V at 1.92 Å, 1 Dy at 2.19 Å
O ×1 at 0.8353 0.8098 0.3490; neighbours 2 V at 1.73–2.25 Å, 1 Dy at 2.44 Å
O ×1 at 0.2388 0.2330 0.7531; neighbours 2 V at 1.85–1.98 Å, 1 Dy at 2.41 Å, 1 Ba at 3.07 Å
O ×1 at 0.2435 0.2025 0.2423; neighbours 2 V at 1.65–2.31 Å, 1 Ba at 2.75 Å
O ×1 at 0.4334 0.0466 0.4713; neighbours 1 V at 1.65 Å, 2 Dy at 2.44–2.97 Å
O ×1 at 0.5270 0.9742 0.9309; neighbours 1 V at 1.65 Å, 2 Ba at 2.70–2.72 Å
O ×1 at 0.0526 0.4316 0.4755; neighbours 1 V at 1.65 Å, 2 Dy at 2.39–3.05 Å
O ×1 at 0.9722 0.5314 0.9356; neighbours 1 V at 1.65 Å, 2 Ba at 2.68 Å
Volume 249.8 Å³ per formula unit, formation energy -2.693 eV/atom